Relaxed crystal structures (computed, ±0.05 eV per atom)

### ScFeGe2
Space group Pbam (No. 55), 48 atoms in the conventional cell
Cell: a = 9.164 Å, b = 10.056 Å, c = 7.959 Å
Sc ×8 at 0.8265 0.5480 0.2433; neighbours 8 Ge at 2.71–2.94 Å, 4 Fe at 3.03–3.09 Å, 5 Sc at 3.32–4.09 Å
Sc ×4 at 0.8347 0.8218 0.0000; neighbours 7 Ge at 2.73–2.90 Å, 6 Fe at 3.05–3.14 Å, 4 Sc at 3.33–3.37 Å
Fe ×8 at 0.5860 0.7559 0.2497; neighbours 6 Ge at 2.37–2.58 Å, 1 Fe at 2.69 Å, 5 Sc at 3.04–3.14 Å
Fe ×4 at 0.0000 0.0000 0.2453; neighbours 6 Ge at 2.48–2.52 Å, 2 Fe at 2.69 Å, 4 Sc at 3.03–3.05 Å
Ge ×8 at 0.8372 0.8195 0.3429; neighbours 3 Fe at 2.48–2.51 Å, 1 Ge at 2.50 Å, 3 Sc at 2.73–2.86 Å
Ge ×4 at 0.5394 0.8790 0.0000; neighbours 2 Fe at 2.38 Å, 1 Ge at 2.54 Å, 6 Sc at 2.76–2.85 Å
Ge ×4 at 0.5415 0.8761 0.5000; neighbours 2 Fe at 2.37 Å, 1 Ge at 2.61 Å, 4 Sc at 2.94 Å
Ge ×4 at 0.6287 0.6030 0.0000; neighbours 4 Fe at 2.51–2.54 Å, 5 Sc at 2.71–2.90 Å
Ge ×4 at 0.6242 0.5970 0.5000; neighbours 4 Fe at 2.52–2.58 Å, 2 Sc at 2.80 Å
Volume 61.1 Å³ per formula unit, formation energy −2.20 eV per formula unit

---

### Hf5Ir3
Space group P6_3/mcm (No. 193), 16 atoms in the conventional cell
Cell: a = 7.918 Å, c = 5.474 Å
Hf ×4 at 0.3333 0.6667 0.5000; neighbours 8 Hf at 2.74–3.36 Å, 6 Ir at 2.78 Å
Hf ×6 at 0.7594 0.0000 0.2500; neighbours 5 Ir at 2.76–3.02 Å, 10 Hf at 3.30–3.36 Å
Ir ×6 at 0.4005 0.0000 0.2500; neighbours 9 Hf at 2.76–3.02 Å, 2 Ir at 3.16 Å
Volume 148.6 Å³ per formula unit, formation energy −6.48 eV per formula unit
Same arrangement of atoms: Ti5Mn3, Hf5Sn3, Ti5Sn3, Yb5Ir3

---

### NaZn2CdF7
Space group Imma (No. 74), 44 atoms in the conventional cell
Cell: a = 7.165 Å, b = 7.318 Å, c = 10.270 Å
Na ×4 at 0.2500 0.7500 0.7500; neighbours 8 F at 2.27–2.54 Å
Zn ×4 at 0.7500 0.2500 0.7500; neighbours 6 F at 2.00 Å
Zn ×4 at 0.0000 0.5000 0.5000; neighbours 6 F at 1.99–2.02 Å
Cd ×4 at 0.5000 0.0000 0.5000; neighbours 8 F at 2.17–2.49 Å
F ×16 at 0.2168 0.9551 0.3779; neighbours 2 Zn at 2.01 Å, 1 Cd at 2.41 Å, 1 Na at 2.54 Å
F ×4 at 0.0000 0.7500 0.5770; neighbours 2 Zn at 1.99 Å, 2 Na at 2.52 Å
F ×4 at 0.5000 0.2500 0.6644; neighbours 2 Zn at 2.00 Å, 2 Cd at 2.49 Å
F ×4 at 0.5000 0.2500 0.3860; neighbours 2 Cd at 2.17 Å, 2 Na at 2.27 Å
Volume 134.6 Å³ per formula unit, formation energy −29.28 eV per formula unit